Relaxed crystal structures (computed, ±5 kJ/mol per atom)

### CsIrO3
Space group Pm-3m (No. 221), 5 atoms in the conventional cell
Cell: a = 4.025 Å
Cs ×1; neighbours 12 O at 2.85 Å
Ir ×1; neighbours 6 O at 2.01 Å
O ×3; neighbours 2 Ir at 2.01 Å, 4 Cs at 2.85 Å
Volume 65.2 Å³ per formula unit, formation energy -355 kJ/mol

### CsIr2P2
Space group I4/mmm (No. 139), 10 atoms in the conventional cell
Cell: a = 3.919 Å, c = 14.115 Å
Cs ×2; neighbours 8 P at 3.57 Å, 8 Cs at 3.92–5.54 Å, 8 Ir at 4.04 Å
P ×4; neighbours 4 Ir at 2.34 Å, 4 Cs at 3.57 Å
Ir ×4; neighbours 4 P at 2.34 Å, 4 Ir at 2.77 Å, 4 Cs at 4.04 Å
Volume 108.4 Å³ per formula unit, formation energy -295 kJ/mol

### CsK3
Space group Fm-3m (No. 225), 16 atoms in the conventional cell
Cell: a = 10.752 Å
Cs ×4; neighbours 14 K at 4.66–5.38 Å
K ×8; neighbours 4 K at 4.66 Å, 4 Cs at 4.66 Å
K ×4; neighbours 8 K at 4.66 Å, 6 Cs at 5.38 Å
Volume 310.8 Å³ per formula unit, formation energy 3 kJ/mol